# Crystal structures (calculated, ±1.2 kcal/mol per atom)

### MgGa
Space group Amm2 (No. 38), 12 atoms in the conventional cell
Cell: a = 4.958 Å, b = 8.807 Å, c = 5.310 Å
Mg ×2 at 0.0000 0.0000 0.3547; neighbours 8 Ga at 2.96–3.05 Å, 4 Mg at 3.11 Å
Mg ×4 at 0.5000 0.3266 0.6475; neighbours 7 Ga at 2.88–3.11 Å, 5 Mg at 2.98–3.11 Å
Ga ×4 at 0.0000 0.6618 0.3461; neighbours 3 Ga at 2.85–3.03 Å, 7 Mg at 2.95–3.06 Å
Ga ×2 at 0.5000 0.0000 0.6584; neighbours 8 Mg at 2.88–3.11 Å, 4 Ga at 3.03 Å
Volume 38.6 Å³ per formula unit, formation energy -3 kcal/mol

### MgGa
Space group P-6m2 (No. 187), 2 atoms in the conventional cell
Cell: a = 3.149 Å, c = 4.519 Å
Mg ×1 at 0.6667 0.3333 0.5000; neighbours 6 Ga at 2.90 Å, 6 Mg at 3.15 Å
Ga ×1 at 0.3333 0.6667 0.0000; neighbours 6 Mg at 2.90 Å
Volume 38.8 Å³ per formula unit, formation energy -4 kcal/mol

### Mg5Ga
Space group R32 (No. 155), 18 atoms in the conventional cell
Cell: a = 5.396 Å, c = 15.209 Å
Mg ×9 at 0.9947 0.6667 0.6667; neighbours 10 Mg at 3.09–3.16 Å, 2 Ga at 3.10 Å
Mg ×6 at 0.3333 0.6667 0.8329; neighbours 9 Mg at 3.10–3.12 Å, 3 Ga at 3.12 Å
Ga ×3 at 0.6667 0.3333 0.8333; neighbours 12 Mg at 3.10–3.12 Å
Volume 127.8 Å³ per formula unit, formation energy -4 kcal/mol
Same arrangement of atoms: Mg5Ag, CaMg5, Mg5Hg, Mg5Ti

### MgGa5
Space group Amm2 (No. 38), 12 atoms in the conventional cell
Cell: a = 4.832 Å, b = 3.172 Å, c = 14.423 Å
Mg ×2 at 0.0000 0.0000 0.2195; neighbours 10 Ga at 2.92–2.99 Å, 2 Mg at 3.17 Å
Ga ×2 at 0.5000 0.0000 0.0031; neighbours 10 Ga at 2.83–2.97 Å
Ga ×2 at 0.5000 0.5000 0.1660; neighbours 6 Ga at 2.83–2.94 Å, 4 Mg at 2.99 Å
Ga ×2 at 0.5000 0.0000 0.3376; neighbours 8 Ga at 2.87–2.99 Å, 2 Mg at 2.96 Å
Ga ×2 at 0.0000 0.5000 0.3894; neighbours 8 Ga at 2.80–2.99 Å, 2 Mg at 2.92 Å
Ga ×2 at 0.0000 0.5000 0.0497; neighbours 8 Ga at 2.80–2.97 Å, 2 Mg at 2.92 Å
Volume 110.5 Å³ per formula unit, formation energy -2 kcal/mol

### Mg2Ga
Space group Cmcm (No. 63), 12 atoms in the conventional cell
Cell: a = 3.161 Å, b = 15.086 Å, c = 5.152 Å
Mg ×4 at 0.5000 0.8795 0.7500; neighbours 4 Ga at 2.85–3.00 Å, 8 Mg at 3.14–3.16 Å
Mg ×4 at 0.5000 0.5593 0.7500; neighbours 2 Ga at 2.92 Å, 10 Mg at 3.14–3.16 Å
Ga ×4 at 0.0000 0.7221 0.7500; neighbours 6 Mg at 2.85–3.00 Å
Volume 61.4 Å³ per formula unit, formation energy -3 kcal/mol

### Mg3Ga
Space group Pm-3m (No. 221), 4 atoms in the conventional cell
Cell: a = 4.329 Å
Mg ×3 at 0.0000 0.0000 0.5000; neighbours 4 Ga at 3.06 Å, 8 Mg at 3.06 Å
Ga ×1 at 0.5000 0.5000 0.5000; neighbours 12 Mg at 3.06 Å
Volume 81.1 Å³ per formula unit, formation energy -7 kcal/mol
Same arrangement of atoms: Dy3Ho, Pu3Sn, Ba3Ca, K3Zr

# Crystal structures (±0.05 eV per atom)

### Mg3Ga
Space group I4/mmm (No. 139), 8 atoms in the conventional cell
Cell: a = 4.348 Å, c = 8.664 Å
Mg ×2 at 0.0000 0.0000 0.5000
Mg ×4 at 0.5000 0.0000 0.7500
Ga ×2 at 0.5000 0.5000 0.5000
Volume 81.9 Å³ per formula unit, formation energy -0.25 eV per formula unit
Same arrangement of atoms: Na3Tl, YbTb3, Sc3Nb, FeIr3

### Mg2Ga
Space group P6_3/mmc (No. 194), 6 atoms in the conventional cell
Cell: a = 3.163 Å, c = 14.155 Å
Mg ×4 at 0.6667 0.3333 0.5908
Ga ×2 at 0.3333 0.6667 0.7500
Volume 61.3 Å³ per formula unit, formation energy -0.15 eV per formula unit
Same arrangement of atoms: Mg2Zn

### MgGa2
Space group P6_3/mmc (No. 194), 6 atoms in the conventional cell
Cell: a = 3.155 Å, c = 13.202 Å
Mg ×2 at 0.6667 0.3333 0.2500
Ga ×4 at 0.3333 0.6667 0.4209
Volume 56.9 Å³ per formula unit, formation energy -0.09 eV per formula unit